# Crystal structure (computed, from a machine-learned potential, ±0.03 eV per atom)

### MgMnV4O12
Space group C2 (No. 5), 36 atoms in the conventional cell
Cell: a = 10.039 Å, b = 9.041 Å, c = 5.824 Å, β = 111.16 °
Mg ×2 at 0.0000 0.0700 0.0000; neighbours 6 O at 2.06–2.12 Å
Mn ×2 at 0.0000 0.8982 0.5000; neighbours 6 O at 2.09–2.20 Å
V ×4 at 0.7996 0.3946 0.0104; neighbours 4 O at 1.64–1.77 Å
V ×4 at 0.7978 0.5721 0.5059; neighbours 4 O at 1.64–1.77 Å
O ×4 at 0.6198 0.4059 0.8983; neighbours 1 V at 1.69 Å, 1 Mg at 2.12 Å, 1 Mn at 2.20 Å
O ×4 at 0.8545 0.2223 0.0297; neighbours 1 V at 1.64 Å, 1 Mg at 2.06 Å
O ×4 at 0.6180 0.5618 0.3815; neighbours 1 V at 1.69 Å, 1 Mg at 2.11 Å, 1 Mn at 2.16 Å
O ×4 at 0.8608 0.4902 0.8018; neighbours 2 V at 1.77 Å
O ×4 at 0.8660 0.4786 0.3048; neighbours 2 V at 1.77 Å
O ×4 at 0.8498 0.7454 0.5281; neighbours 1 V at 1.64 Å, 1 Mn at 2.09 Å
Volume 246.5 Å³ per formula unit, formation energy -43.99 eV per formula unit